# Relaxed crystal structure (computed, ±3 kJ/mol per atom)

### KGeCl3
Space group Cm (No. 8), 10 atoms in the conventional cell
Cell: a = 8.933 Å, b = 6.888 Å, c = 5.629 Å, β = 122.96 °
K ×2 at 0.5360 0.5000 0.9627
Ge ×2 at 0.9974 0.5000 0.5009
Cl ×4 at 0.1859 0.2461 0.5631
Cl ×2 at 0.1067 0.5000 0.9740
Volume 145.3 Å³ per formula unit, formation energy −700 kJ/mol